Lowest-energy products of mixtures of solids, 0 K (calculated)

BaCl2 + Zn: no products of lower energy found
SnBr2 + Ga = Sn + GaBr2   -18 ± 8 kJ/mol
2 PbS2 + Os = OsS2 + 2 PbS   -152 ± 20 kJ/mol

---

Ba2L2ClF7 (P2_1/m), L = Mn, Co, Ni and Zn (±3 kJ/mol per atom)

- Ba2Mn2ClF7: a 7.787 Å, b 5.887 Å, c 9.003 Å, β 107.2 °, volume per formula unit 197.2 Å³, L–F distance 2.05 Å, formation energy -3994 kJ/mol
- Ba2Co2ClF7: a 7.638 Å, b 5.766 Å, c 8.892 Å, β 107.0 °, volume per formula unit 187.3 Å³, L–F distance 1.99 Å, formation energy -3629 kJ/mol
- Ba2Ni2ClF7: a 7.574 Å, b 5.751 Å, c 8.777 Å, β 106.8 °, volume per formula unit 183.0 Å³, L–F distance 1.96 Å, formation energy -3610 kJ/mol
- Ba2Zn2ClF7: a 7.624 Å, b 5.762 Å, c 8.882 Å, β 107.0 °, volume per formula unit 186.6 Å³, L–F distance 1.98 Å, formation energy -3831 kJ/mol